Crystal structures (computed, from a machine-learned potential, ±0.05 eV per atom)

Zr6PtSb2
Space group P-62m (No. 189), 9 atoms in the conventional cell
Cell: a = 7.788 Å, c = 3.679 Å
Zr ×3 at 0.5954 0.0000 0.0000
Zr ×3 at 0.2520 0.0000 0.5000
Sb ×2 at 0.6667 0.3333 0.5000
Pt ×1 at 0.0000 0.0000 0.0000
Volume 193.2 Å³ per formula unit, formation energy -7.47 eV per formula unit

Sr2CoFeO6
Space group P4/mmm (No. 123), 10 atoms in the conventional cell
Cell: a = 5.407 Å, c = 3.774 Å
Sr ×2 at 0.5000 0.0000 0.5000
Fe ×1 at 0.5000 0.5000 0.0000
Co ×1 at 0.0000 0.0000 0.0000
O ×4 at 0.7464 0.7464 0.0000
O ×1 at 0.5000 0.5000 0.5000
O ×1 at 0.0000 0.0000 0.5000
Volume 110.3 Å³ per formula unit, formation energy -20.80 eV per formula unit

SnPb
Space group P-6m2 (No. 187), 2 atoms in the conventional cell
Cell: a = 3.380 Å, c = 5.648 Å
Sn ×1 at 0.3333 0.6667 0.0000
Pb ×1 at 0.6667 0.3333 0.5000
Volume 55.9 Å³ per formula unit, formation energy 0.14 eV per formula unit

ZnY2ZrO6
Space group Fm-3m (No. 225), 40 atoms in the conventional cell
Cell: a = 7.925 Å
Y ×8 at 0.7500 0.2500 0.2500
Zr ×4 at 0.5000 0.0000 0.5000
Zn ×4 at 0.0000 0.5000 0.0000
O ×24 at 0.7472 0.0000 0.0000
Volume 124.4 Å³ per formula unit, formation energy -29.30 eV per formula unit

Tl2Be2CuO6F8
Space group P2_1/c (No. 14), 38 atoms in the conventional cell
Cell: a = 4.315 Å, b = 13.430 Å, c = 9.190 Å, β = 108.87 °
Be ×4 at 0.7423 0.8531 0.9209
Tl ×4 at 0.4896 0.1086 0.8075
Cu ×2 at 0.5000 0.0000 0.5000
O ×4 at 0.1799 0.8456 0.6172
O ×4 at 0.3622 0.6454 0.0426
O ×4 at 0.7495 0.9498 0.3923
F ×4 at 0.4044 0.8583 0.9627
F ×4 at 0.9751 0.6522 0.5997
F ×4 at 0.7779 0.9534 0.8534
F ×4 at 0.7280 0.7627 0.8231
Volume 252.0 Å³ per formula unit, formation energy -31.07 eV per formula unit

Na3Sr4Al5F26
Space group P4_2/n (No. 86), 152 atoms in the conventional cell, origin choice 2
Cell: a = 10.208 Å, c = 18.170 Å
Na ×4 at 0.2500 0.7500 0.4957
Na ×4 at 0.0000 0.0000 0.5000
Na ×4 at 0.7500 0.7500 0.5019
Sr ×8 at 0.7883 0.4963 0.1954
Sr ×8 at 0.2823 0.9966 0.1734
Al ×8 at 0.5172 0.7562 0.1269
Al ×8 at 0.5107 0.2469 0.1341
Al ×4 at 0.0000 0.0000 0.0000
F ×8 at 0.8442 0.8968 0.5775
F ×8 at 0.5497 0.3739 0.0663
F ×8 at 0.8424 0.0062 0.9605
F ×8 at 0.6227 0.4983 0.3024
F ×8 at 0.9466 0.8670 0.0589
F ×8 at 0.3408 0.6039 0.5732
F ×8 at 0.8890 0.1668 0.8280
F ×8 at 0.8597 0.6407 0.0872
F ×8 at 0.8245 0.6297 0.3127
F ×8 at 0.3732 0.4890 0.2942
F ×8 at 0.6779 0.1236 0.6965
F ×8 at 0.1376 0.6474 0.9058
F ×8 at 0.8364 0.6208 0.6711
Volume 473.4 Å³ per formula unit, formation energy -149.02 eV per formula unit

BaSrEuWO6
Space group F-43m (No. 216), 40 atoms in the conventional cell
Cell: a = 8.395 Å
Ba ×4 at 0.2500 0.2500 0.7500
Sr ×4 at 0.7500 0.2500 0.7500
Eu ×4 at 0.5000 0.0000 0.0000
W ×4 at 0.0000 0.0000 0.0000
O ×24 at 0.7677 0.0000 0.0000
Volume 147.9 Å³ per formula unit, formation energy -29.54 eV per formula unit

Sr2CeCrO6
Space group I4/mmm (No. 139), 20 atoms in the conventional cell
Cell: a = 5.746 Å, c = 8.214 Å
Sr ×4 at 0.0000 0.5000 0.2500
Ce ×2 at 0.0000 0.0000 0.0000
Cr ×2 at 0.5000 0.5000 0.0000
O ×8 at 0.2687 0.2687 0.0000
O ×4 at 0.0000 0.0000 0.2633
Volume 135.6 Å³ per formula unit, formation energy -29.98 eV per formula unit